## Relaxed crystal structures (computed, ±0.05 eV/atom)

Li3Fe2As3O12
Space group P2_1/c (No. 14), 80 atoms in the conventional cell
Cell: a = 8.577 Å, b = 8.913 Å, c = 14.775 Å, β = 124.67 °
Li ×4 at 0.0009 0.7190 0.1811; neighbours 4 O at 1.96–2.07 Å
Li ×4 at 0.3782 0.5849 0.3053; neighbours 4 O at 1.90–1.97 Å
Li ×4 at 0.7212 0.4916 0.1560; neighbours 4 O at 1.94–2.02 Å
Fe ×4 at 0.1337 0.5321 0.3886; neighbours 6 O at 1.88–2.07 Å
Fe ×4 at 0.3504 0.5226 0.1056; neighbours 6 O at 1.96–2.11 Å
As ×4 at 0.9687 0.8828 0.3564; neighbours 4 O at 1.66–1.70 Å
As ×4 at 0.2645 0.8777 0.1499; neighbours 4 O at 1.65–1.70 Å
As ×4 at 0.5481 0.7515 0.0097; neighbours 4 O at 1.67 Å
O ×4 at 0.1228 0.9204 0.1927; neighbours 1 As at 1.70 Å, 2 Li at 1.95–2.03 Å, 1 Fe at 2.07 Å
O ×4 at 0.8432 0.8844 0.4101; neighbours 1 As at 1.66 Å, 1 Fe at 1.97 Å
O ×4 at 0.1207 0.5111 0.2460; neighbours 1 As at 1.69 Å, 2 Li at 1.97–2.07 Å, 1 Fe at 2.05 Å
O ×4 at 0.5333 0.4745 0.2748; neighbours 1 As at 1.67 Å, 1 Li at 1.90 Å, 1 Fe at 2.11 Å
O ×4 at 0.1946 0.9449 0.4438; neighbours 1 As at 1.70 Å, 1 Fe at 1.99 Å, 1 Li at 2.02 Å
O ×4 at 0.1511 0.9105 0.0164; neighbours 1 As at 1.65 Å, 1 Fe at 1.88 Å
O ×4 at 0.3835 0.6167 0.4374; neighbours 1 As at 1.67 Å, 1 Li at 1.95 Å, 1 Fe at 1.98 Å
O ×4 at 0.5468 0.6647 0.1099; neighbours 1 As at 1.68 Å, 1 Li at 1.98 Å, 1 Fe at 2.08 Å
O ×4 at 0.7664 0.8231 0.0680; neighbours 1 As at 1.68 Å, 1 Li at 1.97 Å, 1 Fe at 2.00 Å
O ×4 at 0.5027 0.8667 0.4082; neighbours 1 As at 1.69 Å, 1 Li at 1.94 Å, 1 Fe at 1.96 Å
O ×4 at 0.9808 0.7172 0.3070; neighbours 1 As at 1.68 Å, 1 Li at 1.96 Å, 1 Fe at 2.02 Å
O ×4 at 0.2839 0.6899 0.1670; neighbours 1 As at 1.69 Å, 1 Li at 1.96 Å, 1 Fe at 1.99 Å
Volume 232.2 Å³ per formula unit, formation energy -1.823 eV/atom

---

AgBa4Ga5Se12
Space group P-4 (No. 81), 44 atoms in the conventional cell
Cell: a = 13.619 Å, c = 6.522 Å
Ba ×4 at 0.0259 0.7130 0.4521; neighbours 9 Se at 3.28–4.14 Å
Ba ×4 at 0.5241 0.7876 0.0351; neighbours 9 Se at 3.27–4.20 Å
Ga ×4 at 0.2425 0.8616 0.0534; neighbours 4 Se at 2.38–2.42 Å
Ga ×4 at 0.7422 0.6396 0.4498; neighbours 4 Se at 2.39–2.43 Å
Ga ×1 at 0.0000 0.0000 0.0000; neighbours 4 Se at 2.40 Å
Ga ×1 at 0.5000 0.5000 0.5000; neighbours 4 Se at 2.41 Å
Ag ×2 at 0.5000 0.0000 0.2988; neighbours 4 Se at 2.60–2.63 Å
Se ×4 at 0.3058 0.7126 0.2064; neighbours 2 Ga at 2.40–2.42 Å, 3 Ba at 3.27–4.14 Å
Se ×4 at 0.8068 0.7881 0.2924; neighbours 2 Ga at 2.41–2.43 Å, 3 Ba at 3.29–4.20 Å
Se ×4 at 0.3569 0.9932 0.0293; neighbours 1 Ga at 2.38 Å, 1 Ag at 2.63 Å, 4 Ba at 3.31–3.61 Å
Se ×4 at 0.8490 0.5006 0.4572; neighbours 1 Ga at 2.39 Å, 1 Ag at 2.60 Å, 4 Ba at 3.33–3.76 Å
Se ×4 at 0.1036 0.9176 0.2434; neighbours 2 Ga at 2.39 Å, 2 Ba at 3.28–3.51 Å
Se ×4 at 0.6035 0.5839 0.2577; neighbours 2 Ga at 2.39–2.41 Å, 2 Ba at 3.31–3.48 Å
Volume 604.8 Å³ per formula unit, formation energy -1.374 eV/atom

---

Li2ZnCl4
Space group Pnma (No. 62), 28 atoms in the conventional cell
Cell: a = 12.552 Å, b = 7.295 Å, c = 6.049 Å
Li ×4 at 0.5000 0.0000 0.0000; neighbours 6 Cl at 2.50–2.58 Å
Li ×4 at 0.2310 0.7500 0.0060; neighbours 6 Cl at 2.48–2.69 Å
Zn ×4 at 0.4107 0.7500 0.5817; neighbours 4 Cl at 2.23–2.29 Å
Cl ×8 at 0.8336 0.9953 0.7494; neighbours 1 Zn at 2.28 Å, 3 Li at 2.51–2.69 Å
Cl ×4 at 0.5892 0.2500 0.7875; neighbours 1 Zn at 2.23 Å, 3 Li at 2.50–2.58 Å
Cl ×4 at 0.9247 0.2500 0.2468; neighbours 1 Zn at 2.29 Å, 3 Li at 2.48–2.56 Å
Volume 138.5 Å³ per formula unit, formation energy -1.838 eV/atom

---

Cu10Sn3
Space group C2/m (No. 12), 52 atoms in the conventional cell
Cell: a = 8.796 Å, b = 8.078 Å, c = 11.029 Å, β = 109.39 °
Cu ×8 at 0.6134 0.1569 0.4448; neighbours 9 Cu at 2.54–2.77 Å, 3 Sn at 2.66–2.69 Å
Cu ×4 at 0.3373 0.0000 0.3333; neighbours 10 Cu at 2.59–2.66 Å, 2 Sn at 2.59 Å
Cu ×8 at 0.4360 0.3436 0.7743; neighbours 8 Cu at 2.53–2.79 Å, 3 Sn at 2.62–2.66 Å
Cu ×4 at 0.4463 0.0000 0.7786; neighbours 8 Cu at 2.59–2.81 Å, 4 Sn at 2.80–2.85 Å
Cu ×4 at 0.1182 0.0000 0.4421; neighbours 8 Cu at 2.59–2.78 Å, 4 Sn at 2.77–2.79 Å
Cu ×8 at 0.2856 0.1585 0.1131; neighbours 8 Cu at 2.56–2.79 Å, 3 Sn at 2.61–2.66 Å
Cu ×4 at 0.2083 0.0000 0.8968; neighbours 7 Cu at 2.59–2.81 Å, 4 Sn at 2.83–2.94 Å
Sn ×8 at 0.6624 0.3203 0.6671; neighbours 11 Cu at 2.59–2.83 Å, 1 Sn at 2.90 Å
Sn ×4 at 0.5000 0.2025 0.0000; neighbours 10 Cu at 2.61–2.94 Å, 1 Sn at 3.27 Å
Volume 184.8 Å³ per formula unit, formation energy 0.021 eV/atom

---

ScAlN2
Space group Pna2_1 (No. 33), 16 atoms in the conventional cell
Cell: a = 5.789 Å, b = 6.797 Å, c = 4.886 Å
Sc ×4 at 0.0931 0.3757 0.9625; neighbours 5 N at 2.06–2.72 Å
Al ×4 at 0.0751 0.8738 0.9841; neighbours 4 N at 1.87–1.92 Å
N ×4 at 0.0995 0.3594 0.4055; neighbours 2 Al at 1.92 Å, 3 Sc at 2.14–2.72 Å
N ×4 at 0.0603 0.8906 0.3699; neighbours 2 Al at 1.87–1.89 Å, 2 Sc at 2.06 Å
Volume 48.1 Å³ per formula unit, formation energy -1.668 eV/atom

---

LiVBO4
Space group Ccc2 (No. 37), 56 atoms in the conventional cell
Cell: a = 9.194 Å, b = 13.541 Å, c = 5.134 Å
Li ×8 at 0.9742 0.2552 0.7646; neighbours 4 O at 1.90–2.00 Å
V ×8 at 0.7223 0.4025 0.4666; neighbours 5 O at 1.62–2.02 Å
B ×8 at 0.8042 0.3841 0.0220; neighbours 3 O at 1.35–1.40 Å
O ×8 at 0.7209 0.4644 0.1092; neighbours 1 B at 1.40 Å, 2 V at 1.95–2.02 Å
O ×8 at 0.8289 0.3583 0.7729; neighbours 1 B at 1.35 Å, 1 Li at 1.93 Å, 1 V at 1.95 Å
O ×8 at 0.8542 0.3328 0.2344; neighbours 1 B at 1.37 Å, 1 Li at 1.90 Å, 1 V at 1.95 Å
O ×8 at 0.9315 0.1552 0.4978; neighbours 1 V at 1.62 Å, 2 Li at 1.97–2.00 Å
Volume 79.9 Å³ per formula unit, formation energy -2.527 eV/atom

---

TbAg3
Space group P6_3/mmc (No. 194), 8 atoms in the conventional cell
Cell: a = 6.240 Å, c = 4.806 Å
Tb ×2 at 0.3333 0.6667 0.7500; neighbours 12 Ag at 3.08–3.12 Å, 8 Tb at 4.33–4.81 Å
Ag ×6 at 0.1545 0.3091 0.2500; neighbours 8 Ag at 2.89–3.35 Å, 4 Tb at 3.08–3.12 Å
Volume 81.0 Å³ per formula unit, formation energy -0.163 eV/atom
Same arrangement of atoms: UTc3

---

Cu2ClO3
Space group Pnma (No. 62), 24 atoms in the conventional cell
Cell: a = 5.305 Å, b = 7.241 Å, c = 8.289 Å
Cu ×4 at 0.5000 0.0000 0.0000; neighbours 4 O at 1.92–1.98 Å
Cu ×4 at 0.3683 0.7500 0.2649; neighbours 5 O at 1.83–2.42 Å
Cl ×4 at 0.9276 0.2500 0.1183; neighbours 1 O at 1.68 Å
O ×4 at 0.3557 0.7500 0.9727; neighbours 1 Cl at 1.68 Å, 3 Cu at 1.98–2.42 Å
O ×8 at 0.1141 0.9182 0.2927; neighbours 3 Cu at 1.83–1.92 Å
Volume 79.6 Å³ per formula unit, formation energy -0.418 eV/atom

---

## Relaxed crystal structure (±0.9 kcal/mol per atom)

UO3
Space group Pm-3m (No. 221), 4 atoms in the conventional cell
Cell: a = 4.121 Å
U ×1 at 0.5000 0.5000 0.5000; neighbours 6 O at 2.06 Å
O ×3 at 0.5000 0.0000 0.5000; neighbours 2 U at 2.06 Å
Volume 70.0 Å³ per formula unit, formation energy -292 kcal/mol